Crystal structure (computed, machine-learned potential, ±1.2 kcal/mol per atom)

### GdPd2Al3
Space group P6/mmm (No. 191), 6 atoms in the conventional cell
Cell: a = 5.373 Å, c = 4.179 Å
Gd ×1; neighbours 6 Pd at 3.10 Å, 12 Al at 3.40 Å, 2 Gd at 4.18 Å
Al ×3; neighbours 4 Pd at 2.60 Å, 4 Al at 2.69 Å, 4 Gd at 3.40 Å
Pd ×2; neighbours 6 Al at 2.60 Å, 3 Pd at 3.10 Å, 3 Gd at 3.10 Å
Volume 104.5 Å³ per formula unit, formation energy −123 kcal/mol
Same arrangement of atoms: ThNi2Al3, LaPd2Ga3, SmMn2Ni3, LaNi3Zn2

* * *

Crystal structure (±0.03 eV per atom)

### Rb3Au3Br8
Space group C2/c (No. 15), 56 atoms in the conventional cell
Cell: a = 12.298 Å, b = 7.759 Å, c = 18.834 Å, β = 99.25 °
Rb ×8 at 0.3131 0.0042 0.4176; neighbours 11 Br at 3.39–4.35 Å
Rb ×4 at 0.5000 0.4790 0.2500; neighbours 10 Br at 3.34–4.41 Å
Au ×4 at 0.5000 0.5000 0.0000; neighbours 4 Br at 2.44 Å
Au ×8 at 0.3913 0.9976 0.1963; neighbours 2 Br at 2.41 Å
Br ×8 at 0.4667 0.7863 0.1240; neighbours 1 Au at 2.41 Å, 4 Rb at 3.34–4.35 Å
Br ×8 at 0.7110 0.2052 0.2461; neighbours 1 Au at 2.41 Å, 4 Rb at 3.36–4.01 Å
Br ×8 at 0.1852 0.9710 0.0683; neighbours 1 Au at 2.44 Å, 4 Rb at 3.46–4.41 Å
Br ×8 at 0.5635 0.2717 0.4270; neighbours 1 Au at 2.45 Å, 4 Rb at 3.59–3.74 Å
Volume 443.4 Å³ per formula unit, formation energy −13.38 eV per formula unit